Crystal structures (computed, ±0.05 eV/atom)

### HgSi8C18
Space group P-1 (No. 2), 27 atoms in the conventional cell
Cell: a = 5.514 Å, b = 8.426 Å, c = 9.819 Å, α = 110.80 °, β = 92.24 °, γ = 97.07 °
Si ×2 at 0.5699 0.8086 0.2074; neighbours 4 C at 1.77–1.91 Å
Si ×2 at 0.2410 0.2037 0.1243; neighbours 3 C at 1.85 Å, 1 Si at 2.32 Å
Si ×2 at 0.0551 0.5794 0.1243; neighbours 3 C at 1.77–2.12 Å, 1 Si at 2.34 Å
Si ×2 at 0.4967 0.4617 0.2413; neighbours 2 C at 1.80–1.88 Å, 1 Si at 2.32 Å, 1 Hg at 2.44 Å
Hg ×1 at 0.5000 0.5000 0.5000; neighbours 2 Si at 2.44 Å
C ×2 at 0.9978 0.9292 0.1770; neighbours 3 C at 1.38–1.44 Å
C ×2 at 0.4305 0.0018 0.2997; neighbours 2 C at 1.30–1.58 Å, 1 Si at 1.84 Å
C ×2 at 0.7779 0.8719 0.0790; neighbours 1 C at 1.44 Å, 2 Si at 1.86–1.91 Å
C ×2 at 0.2166 0.0382 0.2080; neighbours 2 C at 1.38–1.58 Å, 1 Si at 1.85 Å
C ×2 at 0.8962 0.7749 0.1970; neighbours 1 C at 1.43 Å, 2 Si at 1.86–1.89 Å
C ×2 at 0.3506 0.1246 0.4016; neighbours 1 C at 1.30 Å
C ×2 at 0.8129 0.4130 0.1929; neighbours 1 C at 1.25 Å, 2 Si at 1.88–2.12 Å
C ×2 at 0.3731 0.6157 0.1804; neighbours 3 Si at 1.77–1.80 Å
C ×2 at 0.9662 0.3117 0.1728; neighbours 1 C at 1.25 Å, 1 Si at 1.85 Å
Volume 421.5 Å³ per formula unit, formation energy 0.882 eV/atom

---

### Li2SmAl
Space group Fm-3m (No. 225), 16 atoms in the conventional cell
Cell: a = 6.763 Å
Li ×8 at 0.7500 0.7500 0.2500; neighbours 4 Al at 2.93 Å, 4 Sm at 2.93 Å
Sm ×4 at 0.0000 0.0000 0.0000; neighbours 8 Li at 2.93 Å, 6 Al at 3.38 Å, 12 Sm at 4.78 Å
Al ×4 at 0.0000 0.0000 0.5000; neighbours 8 Li at 2.93 Å, 6 Sm at 3.38 Å
Volume 77.3 Å³ per formula unit, formation energy -0.190 eV/atom
Same arrangement of atoms: NdAu2Cd, PmAu2Cd, MgPmAu2, NdAgZn2

---

### SnO
Space group P4/nmm (No. 129), 4 atoms in the conventional cell, origin choice 2
Cell: a = 3.785 Å, c = 4.774 Å
Sn ×2 at 0.7500 0.7500 0.2393; neighbours 4 O at 2.21 Å
O ×2 at 0.2500 0.7500 0.0000; neighbours 4 Sn at 2.21 Å
Volume 34.2 Å³ per formula unit, formation energy -1.459 eV/atom
Same arrangement of atoms: TiSe, ZnSe, PbO

---

### Os4H3C12ClO12
Space group P2_1/c (No. 14), 128 atoms in the conventional cell
Cell: a = 9.401 Å, b = 16.524 Å, c = 14.803 Å, β = 121.43 °
H ×4 at 0.5095 0.2724 0.8511; neighbours 2 Os at 1.75–1.80 Å
H ×4 at 0.9826 0.2377 0.0040; neighbours 2 Os at 1.75–1.79 Å
H ×4 at 0.7408 0.2552 0.7720; neighbours 2 Os at 1.78 Å
Os ×4 at 0.6455 0.3491 0.9319; neighbours 1 H at 1.75 Å, 3 C at 1.87–1.93 Å, 1 Cl at 2.47 Å
Os ×4 at 0.8982 0.3031 0.8908; neighbours 2 H at 1.79 Å, 3 C at 1.91–1.94 Å, 1 Os at 2.94 Å
Os ×4 at 0.8577 0.1544 0.9914; neighbours 1 H at 1.75 Å, 3 C at 1.87–1.94 Å, 1 Cl at 2.47 Å
Os ×4 at 0.5899 0.2067 0.7912; neighbours 2 H at 1.78–1.80 Å, 3 C at 1.90–1.93 Å, 1 Os at 2.94 Å
C ×4 at 0.4599 0.3691 0.9505; neighbours 1 O at 1.14 Å, 1 Os at 1.93 Å
C ×4 at 0.5642 0.4200 0.8167; neighbours 1 O at 1.15 Å, 1 Os at 1.87 Å
C ×4 at 0.7934 0.4283 0.0320; neighbours 1 O at 1.14 Å, 1 Os at 1.92 Å
C ×4 at 0.8454 0.3875 0.7896; neighbours 1 O at 1.14 Å, 1 Os at 1.91 Å
C ×4 at 0.0626 0.3672 0.0044; neighbours 1 O at 1.15 Å, 1 Os at 1.91 Å
C ×4 at 0.0491 0.2538 0.8549; neighbours 1 O at 1.14 Å, 1 Os at 1.94 Å
C ×4 at 0.7250 0.0647 0.9901; neighbours 1 O at 1.14 Å, 1 Os at 1.93 Å
C ×4 at 0.9413 0.0935 0.9227; neighbours 1 O at 1.15 Å, 1 Os at 1.87 Å
C ×4 at 0.0497 0.1319 0.1300; neighbours 1 O at 1.14 Å, 1 Os at 1.94 Å
C ×4 at 0.6332 0.1216 0.7224; neighbours 1 O at 1.14 Å, 1 Os at 1.90 Å
C ×4 at 0.4332 0.1413 0.8050; neighbours 1 O at 1.14 Å, 1 Os at 1.92 Å
C ×4 at 0.4317 0.2605 0.6609; neighbours 1 O at 1.14 Å, 1 Os at 1.93 Å
Cl ×4 at 0.7491 0.2459 0.0733; neighbours 2 Os at 2.47 Å
O ×4 at 0.3494 0.3832 0.9599; neighbours 1 C at 1.14 Å
O ×4 at 0.5100 0.4619 0.7445; neighbours 1 C at 1.15 Å
O ×4 at 0.8821 0.4739 0.0936; neighbours 1 C at 1.14 Å
O ×4 at 0.8174 0.4360 0.7277; neighbours 1 C at 1.14 Å
O ×4 at 0.1620 0.4054 0.0729; neighbours 1 C at 1.15 Å
O ×4 at 0.1381 0.2277 0.8318; neighbours 1 C at 1.14 Å
O ×4 at 0.6488 0.0109 0.9894; neighbours 1 C at 1.14 Å
O ×4 at 0.9955 0.0570 0.8816; neighbours 1 C at 1.15 Å
O ×4 at 0.1653 0.1169 0.2101; neighbours 1 C at 1.14 Å
O ×4 at 0.6564 0.0706 0.6793; neighbours 1 C at 1.14 Å
O ×4 at 0.3411 0.1023 0.8139; neighbours 1 C at 1.14 Å
O ×4 at 0.3385 0.2916 0.5830; neighbours 1 C at 1.14 Å
Volume 490.5 Å³ per formula unit, formation energy -0.658 eV/atom

---

### K8MgCo2Mo8O30
Space group P1 (No. 1), 49 atoms in the conventional cell
Cell: a = 8.202 Å, b = 10.170 Å, c = 10.254 Å, α = 118.12 °, β = 90.09 °, γ = 91.88 °
K ×1 at 0.8574 0.4023 0.3088; neighbours 9 O at 2.66–3.54 Å
K ×1 at 0.8585 0.7014 0.1113; neighbours 8 O at 2.61–3.51 Å
K ×1 at 0.1387 0.3006 0.9153; neighbours 8 O at 2.62–3.28 Å
K ×1 at 0.9942 0.9929 0.9926; neighbours 6 O at 2.75–3.01 Å
K ×1 at 0.1387 0.6222 0.7029; neighbours 9 O at 2.62–3.33 Å
K ×1 at 0.1022 0.1401 0.4469; neighbours 8 O at 2.55–3.23 Å
K ×1 at 0.8717 0.9063 0.5899; neighbours 8 O at 2.68–3.24 Å
K ×1 at 0.4914 0.9907 0.9946; neighbours 12 O at 2.72–3.43 Å
Mg ×1 at 0.2561 0.8673 0.2223; neighbours 4 O at 1.92–1.98 Å
Co ×1 at 0.5212 0.6586 0.3246; neighbours 6 O at 2.06–2.19 Å
Co ×1 at 0.4663 0.3243 0.6621; neighbours 6 O at 2.02–2.18 Å
Mo ×1 at 0.6363 0.6577 0.6665; neighbours 4 O at 1.73–1.83 Å
Mo ×1 at 0.3592 0.3259 0.3219; neighbours 4 O at 1.74–1.81 Å
Mo ×1 at 0.6289 0.3238 0.9908; neighbours 4 O at 1.73–1.83 Å
Mo ×1 at 0.8445 0.3573 0.6920; neighbours 6 O at 1.73–2.31 Å
Mo ×1 at 0.3971 0.6445 0.9802; neighbours 4 O at 1.74–1.96 Å
Mo ×1 at 0.1566 0.6617 0.3268; neighbours 6 O at 1.75–2.28 Å
Mo ×1 at 0.6358 0.0237 0.3470; neighbours 4 O at 1.74–1.79 Å
Mo ×1 at 0.3671 0.9763 0.6543; neighbours 4 O at 1.73–1.82 Å
O ×1 at 0.3577 0.6780 0.1818; neighbours 2 Mo at 1.96–2.28 Å, 1 Mg at 1.98 Å, 1 Co at 2.06 Å
O ×1 at 0.6581 0.1844 0.5251; neighbours 2 Mo at 1.79–2.31 Å, 1 Co at 2.18 Å
O ×1 at 0.5882 0.7278 0.9901; neighbours 1 Mo at 1.74 Å, 2 K at 2.62–2.79 Å
O ×1 at 0.6627 0.8595 0.3613; neighbours 1 Mo at 1.76 Å, 1 Co at 2.19 Å, 2 K at 2.75–2.83 Å
O ×1 at 0.0570 0.6670 0.4807; neighbours 1 Mo at 1.76 Å, 3 K at 2.62–2.87 Å
O ×1 at 0.6532 0.6348 0.4837; neighbours 1 Mo at 1.78 Å, 1 Co at 2.07 Å, 2 K at 2.81–2.98 Å
O ×1 at 0.4354 0.2518 0.9927; neighbours 1 Mo at 1.73 Å, 2 K at 2.69–2.72 Å
O ×1 at 0.6515 0.5045 0.1478; neighbours 1 Mo at 1.79 Å, 1 Co at 2.08 Å, 2 K at 2.74–2.89 Å
O ×1 at 0.9341 0.1994 0.6834; neighbours 1 Mo at 1.75 Å, 3 K at 2.61–2.70 Å
O ×1 at 0.3361 0.3528 0.5054; neighbours 1 Mo at 1.78 Å, 1 Co at 2.06 Å, 2 K at 2.69–3.05 Å
O ×1 at 0.3575 0.8099 0.4745; neighbours 2 Mo at 1.82–2.23 Å, 1 Co at 2.11 Å
O ×1 at 0.6463 0.4781 0.6663; neighbours 2 Mo at 1.83–2.16 Å, 1 Co at 2.10 Å
O ×1 at 0.4465 0.7272 0.7317; neighbours 1 Mo at 1.73 Å, 2 K at 2.67–2.78 Å
O ×1 at 0.4316 0.0153 0.2824; neighbours 1 Mo at 1.78 Å, 1 Mg at 1.92 Å, 2 K at 2.89–3.16 Å
O ×1 at 0.0562 0.5232 0.1678; neighbours 1 Mo at 1.75 Å, 3 K at 2.62–2.79 Å
O ×1 at 0.9351 0.3736 0.5455; neighbours 1 Mo at 1.75 Å, 3 K at 2.55–2.77 Å
O ×1 at 0.7811 0.2136 0.0030; neighbours 1 Mo at 1.75 Å, 4 K at 2.85–3.28 Å
O ×1 at 0.5543 0.2659 0.2639; neighbours 1 Mo at 1.74 Å, 2 K at 2.74–2.89 Å
O ×1 at 0.9377 0.5036 0.8455; neighbours 1 Mo at 1.73 Å, 3 K at 2.61–3.02 Å
O ×1 at 0.2393 0.7880 0.0102; neighbours 1 Mo at 1.90 Å, 1 Mg at 1.93 Å, 4 K at 2.89–3.51 Å
O ×1 at 0.7957 0.7804 0.7721; neighbours 1 Mo at 1.75 Å, 4 K at 2.75–3.43 Å
O ×1 at 0.6458 0.3390 0.8204; neighbours 2 Mo at 1.83–2.15 Å, 1 Co at 2.14 Å
O ×1 at 0.3353 0.1365 0.6299; neighbours 1 Mo at 1.79 Å, 1 Co at 2.04 Å, 2 K at 2.69–3.09 Å
O ×1 at 0.3352 0.5028 0.3233; neighbours 2 Mo at 1.81–2.20 Å, 1 Co at 2.16 Å
O ×1 at 0.5609 0.9955 0.7296; neighbours 1 Mo at 1.73 Å, 2 K at 2.80–2.88 Å
O ×1 at 0.3296 0.4670 0.8301; neighbours 1 Mo at 1.80 Å, 1 Co at 2.02 Å, 2 K at 2.70–2.96 Å
O ×1 at 0.7864 0.0264 0.2285; neighbours 1 Mo at 1.74 Å, 5 K at 2.85–3.54 Å
O ×1 at 0.2035 0.1961 0.2131; neighbours 1 Mo at 1.76 Å, 4 K at 2.77–3.45 Å
O ×1 at 0.0789 0.8402 0.3306; neighbours 1 Mg at 1.92 Å, 1 Mo at 1.93 Å, 3 K at 2.67–2.97 Å
O ×1 at 0.2141 0.9736 0.7728; neighbours 1 Mo at 1.76 Å, 5 K at 2.83–3.33 Å
Volume 753.8 Å³ per formula unit, formation energy -2.064 eV/atom

---

### Re4As6S3
Space group R3m (No. 160), 39 atoms in the conventional cell
Cell: a = 6.957 Å, c = 17.149 Å
Re ×3 at 0.0000 0.0000 0.4003; neighbours 3 S at 2.34 Å, 3 As at 2.62 Å, 3 Re at 2.76 Å
Re ×9 at 0.2656 0.1328 0.5316; neighbours 2 S at 2.32 Å, 4 As at 2.47–2.62 Å, 3 Re at 2.76 Å
As ×3 at 0.6667 0.3333 0.3334; neighbours 4 As at 2.42 Å
As ×3 at 0.6667 0.3333 0.4748; neighbours 1 As at 2.42 Å, 3 Re at 2.60 Å
As ×9 at 0.9529 0.4765 0.6184; neighbours 1 As at 2.44 Å, 3 Re at 2.62 Å
As ×3 at 0.0000 0.0000 0.6412; neighbours 3 Re at 2.47 Å
S ×9 at 0.6454 0.8227 0.4557; neighbours 3 Re at 2.32 Å
Volume 239.6 Å³ per formula unit, formation energy -0.322 eV/atom

---

### C
Space group I4/mmm (No. 139), 8 atoms in the conventional cell
Cell: a = 4.351 Å, c = 2.503 Å
C ×8 at 0.1802 0.1802 0.0000; neighbours 4 C at 1.52–1.57 Å
Volume 5.9 Å³ per formula unit, formation energy 0.224 eV/atom
Same arrangement of atoms: Si

---

### Na2RuO3
Space group P-1 (No. 2), 24 atoms in the conventional cell
Cell: a = 5.340 Å, b = 5.391 Å, c = 10.722 Å, α = 80.30 °, β = 85.34 °, γ = 60.32 °
Na ×2 at 0.8291 0.0848 0.2500; neighbours 6 O at 2.25–2.27 Å
Na ×2 at 0.1587 0.6827 0.5000; neighbours 6 O at 2.28–2.49 Å
Na ×2 at 0.8397 0.8418 0.0021; neighbours 6 O at 2.26–2.46 Å
Na ×1 at 0.5000 0.5000 0.0000; neighbours 6 O at 2.25–2.46 Å
Na ×1 at 0.5000 0.0000 0.5000; neighbours 6 O at 2.23–2.42 Å
Ru ×2 at 0.8351 0.5861 0.7501; neighbours 6 O at 1.97–2.08 Å
Ru ×2 at 0.4952 0.7546 0.2501; neighbours 6 O at 1.97–2.08 Å
O ×2 at 0.4620 0.1198 0.1455; neighbours 2 Ru at 2.03 Å, 4 Na at 2.25–2.44 Å
O ×2 at 0.1813 0.3129 0.6471; neighbours 2 Ru at 1.97–2.08 Å, 4 Na at 2.26–2.49 Å
O ×2 at 0.1961 0.0488 0.3549; neighbours 2 Ru at 2.03 Å, 4 Na at 2.23–2.38 Å
O ×2 at 0.1599 0.5184 0.8526; neighbours 2 Ru at 1.97–2.07 Å, 4 Na at 2.26–2.46 Å
O ×2 at 0.2020 0.7574 0.1464; neighbours 2 Ru at 1.98–2.08 Å, 4 Na at 2.25–2.39 Å
O ×2 at 0.5441 0.5872 0.6472; neighbours 2 Ru at 1.97–2.08 Å, 4 Na at 2.26–2.49 Å
Volume 66.1 Å³ per formula unit, formation energy -1.473 eV/atom